Crystal structures of LiCrPO4 (computed, ±7 meV/atom)

a) P-1, 72.1 Å³ per formula unit, relative energy 26 meV/atom; a = 5.424 Å, b = 6.185 Å, c = 9.119 Å, α = 76.3 °, β = 84.4 °, γ = 76.1 °
   Li: 4 to 5 O at 1.93–2.42 Å
   Cr: 4 to 5 O at 1.97–2.53 Å
   P: 4 O at 1.52–1.56 Å
   O: 1 P at 1.52–1.56 Å, 0 to 2 Cr at 1.97–2.53 Å, 0 to 2 Li at 1.93–2.42 Å
b) C2/c, 72.0 Å³ per formula unit, relative energy 0 meV/atom; a = 5.720 Å, b = 8.185 Å, c = 6.192 Å, β = 96.6 °
   Li: 4 O at 1.98–2.03 Å
   Cr: 6 O at 2.03–2.50 Å
   P: 4 O at 1.53–1.55 Å
   O: 1 P at 1.53–1.55 Å, 1 Li at 1.98–2.03 Å, 1 to 2 Cr at 2.03–2.50 Å
c) Pna2_1, 81.8 Å³ per formula unit, relative energy 92 meV/atom; a = 8.016 Å, b = 16.493 Å, c = 4.953 Å
   Li: 4 to 5 O at 1.82–2.44 Å
   Cr: 4 to 5 O at 1.96–2.31 Å
   P: 4 O at 1.48–1.59 Å
   O: 1 P at 1.48–1.59 Å, 0 to 2 Cr at 1.96–2.31 Å, 0 to 2 Li at 1.82–2.44 Å
d) P-1, 76.2 Å³ per formula unit, relative energy 26 meV/atom; a = 7.382 Å, b = 8.569 Å, c = 14.614 Å, α = 88.3 °, β = 87.7 °, γ = 82.0 °
   Li: 4 O at 1.87–2.07 Å
   Cr: 4 to 5 O at 1.93–2.50 Å
   P: 4 O at 1.50–1.57 Å
   O: 1 P at 1.50–1.57 Å, 0 to 2 Li at 1.87–2.07 Å, 1 to 2 Cr at 1.93–2.50 Å
e) P1, 77.2 Å³ per formula unit, relative energy 73 meV/atom; a = 5.119 Å, b = 5.120 Å, c = 6.761 Å, α = 94.4 °, β = 94.3 °, γ = 118.2 °
   Li: 4 O at 1.93–2.34 Å
   Cr: 5 O at 1.98–2.38 Å
   P: 4 O at 1.51–1.57 Å
   O: 1 P at 1.51–1.57 Å, 1 to 2 Cr at 1.98–2.38 Å, 0 to 2 Li at 1.93–2.34 Å
f) Pnma, 71.2 Å³ per formula unit, relative energy 17 meV/atom; a = 9.114 Å, b = 6.292 Å, c = 4.970 Å
   Li: 4 O at 1.96–2.17 Å
   Cr: 6 O at 2.01–2.40 Å
   P: 4 O at 1.52–1.58 Å
   O: 1 P at 1.52–1.58 Å, 1 Li at 1.96–2.17 Å, 1 to 2 Cr at 2.01–2.40 Å
g) Pm, 72.6 Å³ per formula unit, relative energy 90 meV/atom; a = 4.971 Å, b = 6.326 Å, c = 5.047 Å, β = 113.7 °
   Li: 4 O at 1.97–2.31 Å
   Cr: 6 O at 2.03–2.48 Å
   P: 4 O at 1.50–1.59 Å
   O: 1 P at 1.50–1.59 Å, 1 to 2 Cr at 2.03–2.48 Å, 1 Li at 1.97–2.31 Å
h) Fdd2, 72.5 Å³ per formula unit, relative energy 23 meV/atom; a = 5.621 Å, b = 11.096 Å, c = 9.300 Å
   Li: 6 O at 2.07–2.34 Å
   Cr: 4 O at 1.99–2.10 Å
   P: 4 O at 1.53 Å
   O: 1 P at 1.53 Å, 1 Cr at 1.99–2.10 Å, 1 to 2 Li at 2.07–2.34 Å